Crystal structures (computed, ±0.03 eV/atom)

Li3Mn4B4O12
Space group P-1 (No. 2), 46 atoms in the conventional cell
Cell: a = 5.101 Å, b = 7.828 Å, c = 12.095 Å, α = 79.39 °, β = 88.19 °, γ = 87.96 °
Li ×2 at 0.0868 0.8506 0.4860; neighbours 4 O at 1.91–2.01 Å
Li ×2 at 0.0866 0.8491 0.9748; neighbours 4 O at 1.88–2.02 Å
Li ×2 at 0.5697 0.3640 0.2368; neighbours 4 O at 1.91–1.96 Å
Mn ×2 at 0.5982 0.9997 0.3702; neighbours 5 O at 2.04–2.25 Å
Mn ×2 at 0.1093 0.4860 0.6218; neighbours 5 O at 2.03–2.59 Å
Mn ×2 at 0.5918 0.0160 0.8671; neighbours 5 O at 2.05–2.28 Å
Mn ×2 at 0.0999 0.4947 0.1218; neighbours 5 O at 1.88–2.11 Å
B ×2 at 0.9055 0.8306 0.7128; neighbours 3 O at 1.36–1.39 Å
B ×2 at 0.5977 0.6738 0.5460; neighbours 3 O at 1.35–1.41 Å
B ×2 at 0.8994 0.8159 0.1942; neighbours 3 O at 1.36–1.41 Å
B ×2 at 0.5860 0.6641 0.0336; neighbours 3 O at 1.36–1.43 Å
O ×2 at 0.0053 0.9490 0.6260; neighbours 1 B at 1.36 Å, 2 Li at 1.93–2.01 Å, 1 Mn at 2.08 Å
O ×2 at 0.0594 0.6913 0.7668; neighbours 1 B at 1.39 Å, 1 Li at 1.93 Å, 2 Mn at 1.97–2.59 Å
O ×2 at 0.6454 0.8425 0.7475; neighbours 1 B at 1.38 Å, 1 Li at 1.96 Å, 2 Mn at 2.11–2.16 Å
O ×2 at 0.4576 0.8242 0.5026; neighbours 1 B at 1.38 Å, 1 Li at 1.91 Å, 2 Mn at 2.04–2.25 Å
O ×2 at 0.4894 0.5507 0.6258; neighbours 1 B at 1.35 Å, 1 Li at 1.91 Å, 1 Mn at 2.03 Å
O ×2 at 0.0182 0.9391 0.1164; neighbours 1 B at 1.36 Å, 2 Li at 1.88–1.98 Å, 1 Mn at 2.05 Å
O ×2 at 0.8610 0.6561 0.5110; neighbours 1 B at 1.41 Å, 1 Li at 1.92 Å, 2 Mn at 2.11 Å
O ×2 at 0.0135 0.6478 0.2216; neighbours 1 B at 1.41 Å, 2 Mn at 1.88–2.08 Å
O ×2 at 0.6655 0.8465 0.2448; neighbours 1 B at 1.36 Å, 2 Mn at 2.05–2.11 Å
O ×2 at 0.4620 0.8197 0.9964; neighbours 1 B at 1.36 Å, 1 Li at 1.94 Å, 2 Mn at 2.09–2.28 Å
O ×2 at 0.4733 0.5341 0.1082; neighbours 1 B at 1.36 Å, 1 Li at 1.92 Å, 1 Mn at 1.94 Å
O ×2 at 0.8541 0.6405 0.9994; neighbours 1 B at 1.43 Å, 2 Mn at 1.96–2.11 Å, 1 Li at 2.02 Å
Volume 237.1 Å³ per formula unit, formation energy -2.422 eV/atom

LiMnBO3
Space group P1 (No. 1), 54 atoms in the conventional cell
Cell: a = 3.112 Å, b = 14.076 Å, c = 14.101 Å, α = 118.82 °, β = 95.75 °, γ = 93.42 °
Li ×1 at 0.5366 0.9016 0.8075; neighbours 4 O at 1.91–1.97 Å
Li ×1 at 0.6802 0.5555 0.4750; neighbours 4 O at 1.95–2.03 Å
Li ×1 at 0.2434 0.8662 0.4340; neighbours 4 O at 1.90–2.10 Å
Li ×1 at 0.3841 0.2535 0.1133; neighbours 4 O at 1.91–2.00 Å
Li ×1 at 0.4604 0.5292 0.0965; neighbours 4 O at 1.88–1.98 Å
Li ×1 at 0.4505 0.2400 0.7690; neighbours 4 O at 1.92–1.97 Å
Li ×1 at 0.5765 0.8986 0.1373; neighbours 4 O at 1.95–2.03 Å
Li ×1 at 0.6452 0.5649 0.7624; neighbours 4 O at 1.89–2.03 Å
Li ×1 at 0.6145 0.1888 0.4107; neighbours 4 O at 1.93–2.03 Å
Mn ×1 at 0.8464 0.7949 0.5893; neighbours 5 O at 2.03–2.19 Å
Mn ×1 at 0.9977 0.4710 0.2555; neighbours 5 O at 2.06–2.22 Å
Mn ×1 at 0.0697 0.1286 0.8792; neighbours 5 O at 2.04–2.20 Å
Mn ×1 at 0.1127 0.7531 0.2161; neighbours 5 O at 2.03–2.24 Å
Mn ×1 at 0.0067 0.4601 0.8841; neighbours 4 O at 1.99–2.10 Å
Mn ×1 at 0.8338 0.0841 0.5406; neighbours 5 O at 2.03–2.22 Å
Mn ×1 at 0.1051 0.7799 0.9061; neighbours 4 O at 1.99–2.09 Å
Mn ×1 at 0.1737 0.4065 0.5494; neighbours 6 O at 2.10–2.57 Å
Mn ×1 at 0.9658 0.1154 0.1903; neighbours 6 O at 2.09–2.55 Å
B ×1 at 0.2607 0.6587 0.6667; neighbours 3 O at 1.37–1.39 Å
B ×1 at 0.6520 0.6709 0.3418; neighbours 3 O at 1.35–1.41 Å
B ×1 at 0.8001 0.3413 0.0088; neighbours 3 O at 1.37–1.39 Å
B ×1 at 0.1406 0.9975 0.3247; neighbours 3 O at 1.37–1.40 Å
B ×1 at 0.4194 0.0034 0.6698; neighbours 3 O at 1.37 Å
B ×1 at 0.5748 0.6666 0.9998; neighbours 3 O at 1.37–1.39 Å
B ×1 at 0.8456 0.3209 0.6582; neighbours 3 O at 1.36–1.39 Å
B ×1 at 0.2136 0.0083 0.9980; neighbours 3 O at 1.36–1.39 Å
B ×1 at 0.5475 0.3326 0.3340; neighbours 3 O at 1.37 Å
O ×1 at 0.0923 0.9160 0.8965; neighbours 1 B at 1.39 Å, 2 Li at 1.91–1.97 Å, 1 Mn at 1.99 Å
O ×1 at 0.2381 0.5645 0.5684; neighbours 1 B at 1.37 Å, 2 Li at 1.97–2.03 Å, 1 Mn at 2.10 Å
O ×1 at 0.3719 0.7595 0.6738; neighbours 1 B at 1.39 Å, 1 Li at 1.97 Å, 2 Mn at 2.15 Å
O ×1 at 0.3810 0.8986 0.5817; neighbours 1 B at 1.38 Å, 1 Li at 1.90 Å, 2 Mn at 2.15–2.19 Å
O ×1 at 0.5239 0.4281 0.3302; neighbours 1 B at 1.38 Å, 1 Li at 1.95 Å, 2 Mn at 2.11–2.13 Å
O ×1 at 0.8044 0.6693 0.4341; neighbours 1 B at 1.35 Å, 1 Li at 1.98 Å, 1 Mn at 2.03 Å
O ×1 at 0.6642 0.7682 0.3361; neighbours 1 B at 1.41 Å, 2 Li at 2.07–2.10 Å, 2 Mn at 2.21–2.24 Å
O ×1 at 0.1247 0.1077 0.0130; neighbours 1 B at 1.36 Å, 1 Li at 1.91 Å, 2 Mn at 2.04–2.55 Å
O ×1 at 0.2550 0.9977 0.4232; neighbours 1 B at 1.40 Å, 1 Li at 1.93 Å, 2 Mn at 2.15 Å
O ×1 at 0.8902 0.3342 0.1020; neighbours 1 B at 1.37 Å, 2 Li at 1.95–2.00 Å, 1 Mn at 2.06 Å
O ×1 at 0.4999 0.5740 0.2461; neighbours 1 B at 1.39 Å, 1 Li at 1.88 Å, 2 Mn at 2.13–2.22 Å
O ×1 at 0.1191 0.9021 0.2265; neighbours 1 B at 1.38 Å, 2 Li at 1.98 Å, 1 Mn at 2.03 Å
O ×1 at 0.6141 0.2493 0.9117; neighbours 1 B at 1.39 Å, 1 Li at 1.96 Å, 2 Mn at 2.17 Å
O ×1 at 0.8951 0.4414 0.0137; neighbours 1 B at 1.39 Å, 2 Li at 1.96–1.98 Å, 1 Mn at 2.03 Å
O ×1 at 0.5063 0.0199 0.7748; neighbours 1 B at 1.38 Å, 1 Li at 1.94 Å, 2 Mn at 2.14–2.20 Å
O ×1 at 0.5287 0.6690 0.0967; neighbours 1 B at 1.37 Å, 1 Li at 1.97 Å, 2 Mn at 2.15–2.18 Å
O ×1 at 0.5491 0.5678 0.9039; neighbours 1 B at 1.39 Å, 1 Li at 2.03 Å, 2 Mn at 2.08–2.10 Å
O ×1 at 0.3692 0.0903 0.6522; neighbours 1 B at 1.37 Å, 1 Li at 1.93 Å, 2 Mn at 2.14–2.22 Å
O ×1 at 0.3982 0.9992 0.0867; neighbours 1 B at 1.39 Å, 1 Li at 1.95 Å, 2 Mn at 2.18–2.23 Å
O ×1 at 0.6413 0.7623 0.9958; neighbours 1 B at 1.38 Å, 1 Li at 2.03 Å, 2 Mn at 2.09 Å
O ×1 at 0.9515 0.3133 0.7519; neighbours 1 B at 1.38 Å, 2 Li at 1.92–1.97 Å, 1 Mn at 1.99 Å
O ×1 at 0.8817 0.2365 0.5583; neighbours 1 B at 1.36 Å, 1 Li at 1.93 Å, 2 Mn at 2.03–2.57 Å
O ×1 at 0.7292 0.4186 0.6672; neighbours 1 B at 1.39 Å, 1 Li at 1.89 Å, 2 Mn at 2.21 Å
O ×1 at 0.1740 0.6527 0.7584; neighbours 1 B at 1.39 Å, 2 Li at 1.99–2.02 Å, 1 Mn at 2.03 Å
O ×1 at 0.0448 0.0924 0.3268; neighbours 1 B at 1.37 Å, 2 Li at 2.01–2.03 Å, 1 Mn at 2.09 Å
O ×1 at 0.5979 0.3358 0.4333; neighbours 1 B at 1.37 Å, 1 Li at 1.94 Å, 2 Mn at 2.11–2.12 Å
O ×1 at 0.5226 0.2345 0.2393; neighbours 1 B at 1.37 Å, 1 Li at 1.93 Å, 2 Mn at 2.13 Å
Volume 59.4 Å³ per formula unit, formation energy -2.458 eV/atom

LiMn2B2O6
Space group P1 (No. 1), 44 atoms in the conventional cell
Cell: a = 5.162 Å, b = 5.684 Å, c = 15.801 Å, α = 81.90 °, β = 88.21 °, γ = 89.27 °
Li ×1 at 0.8080 0.0488 0.3946; neighbours 4 O at 1.88–2.03 Å
Li ×1 at 0.6542 0.1793 0.8731; neighbours 4 O at 1.83–2.02 Å
Li ×1 at 0.3567 0.2904 0.6310; neighbours 4 O at 1.88–2.00 Å
Li ×1 at 0.3329 0.7999 0.1303; neighbours 4 O at 1.91–2.03 Å
Mn ×1 at 0.6945 0.3105 0.0441; neighbours 5 O at 2.06–2.17 Å
Mn ×1 at 0.1826 0.9863 0.7733; neighbours 6 O at 2.09–2.43 Å
Mn ×1 at 0.2962 0.2210 0.4583; neighbours 5 O at 1.88–2.07 Å
Mn ×1 at 0.1755 0.5450 0.2886; neighbours 5 O at 2.03–2.23 Å
Mn ×1 at 0.8429 0.4578 0.7223; neighbours 5 O at 1.88–2.05 Å
Mn ×1 at 0.6581 0.8099 0.5559; neighbours 6 O at 2.05–2.44 Å
Mn ×1 at 0.8096 0.9753 0.2133; neighbours 5 O at 1.88–2.06 Å
Mn ×1 at 0.3037 0.6858 0.9510; neighbours 5 O at 1.91–2.01 Å
B ×1 at 0.3155 0.0513 0.2939; neighbours 3 O at 1.36–1.40 Å
B ×1 at 0.8176 0.3156 0.5488; neighbours 3 O at 1.37–1.40 Å
B ×1 at 0.6795 0.4752 0.2058; neighbours 3 O at 1.34–1.40 Å
B ×1 at 0.1753 0.1885 0.9461; neighbours 3 O at 1.33–1.42 Å
B ×1 at 0.8159 0.8000 0.0450; neighbours 3 O at 1.36–1.40 Å
B ×1 at 0.3276 0.5096 0.7915; neighbours 3 O at 1.35–1.38 Å
B ×1 at 0.1634 0.7251 0.4568; neighbours 3 O at 1.33–1.41 Å
B ×1 at 0.7106 0.9535 0.7097; neighbours 3 O at 1.35–1.39 Å
O ×1 at 0.5761 0.0478 0.3051; neighbours 1 B at 1.36 Å, 1 Li at 1.88 Å, 1 Mn at 1.94 Å
O ×1 at 0.1567 0.1736 0.3469; neighbours 1 B at 1.40 Å, 2 Mn at 1.98–2.18 Å, 1 Li at 2.03 Å
O ×1 at 0.6776 0.1993 0.4948; neighbours 1 B at 1.38 Å, 1 Li at 2.00 Å, 2 Mn at 2.07–2.29 Å
O ×1 at 0.3290 0.3486 0.9807; neighbours 1 B at 1.39 Å, 2 Mn at 1.91–2.16 Å
O ×1 at 0.8006 0.1170 0.7594; neighbours 1 B at 1.39 Å, 2 Mn at 1.96–2.11 Å, 1 Li at 2.00 Å
O ×1 at 0.8336 0.3024 0.1729; neighbours 1 B at 1.40 Å, 2 Mn at 1.88–2.17 Å
O ×1 at 0.3166 0.0215 0.9031; neighbours 1 B at 1.42 Å, 2 Mn at 1.95–2.22 Å, 1 Li at 1.98 Å
O ×1 at 0.0793 0.2821 0.5569; neighbours 1 B at 1.37 Å, 1 Li at 1.88 Å, 1 Mn at 1.96 Å
O ×1 at 0.4255 0.4925 0.1911; neighbours 1 B at 1.34 Å, 1 Li at 1.93 Å, 1 Mn at 2.03 Å
O ×1 at 0.9174 0.1984 0.9468; neighbours 1 B at 1.33 Å, 1 Li at 1.83 Å, 1 Mn at 2.06 Å
O ×1 at 0.6830 0.4428 0.6059; neighbours 1 B at 1.40 Å, 1 Li at 1.91 Å, 2 Mn at 2.05–2.13 Å
O ×1 at 0.2159 0.3844 0.7337; neighbours 1 B at 1.38 Å, 1 Li at 1.90 Å, 2 Mn at 1.97–2.27 Å
O ×1 at 0.8094 0.6379 0.2465; neighbours 1 B at 1.39 Å, 2 Mn at 1.92–2.06 Å
O ×1 at 0.2899 0.5483 0.4167; neighbours 1 B at 1.41 Å, 2 Mn at 1.88–2.13 Å
O ×1 at 0.0780 0.7677 0.0475; neighbours 1 B at 1.36 Å, 1 Li at 1.91 Å, 1 Mn at 1.99 Å
O ×1 at 0.5850 0.5028 0.8056; neighbours 1 B at 1.35 Å, 1 Mn at 1.88 Å, 1 Li at 2.02 Å
O ×1 at 0.9060 0.7509 0.4574; neighbours 1 B at 1.33 Å, 1 Li at 1.91 Å, 1 Mn at 2.05 Å
O ×1 at 0.6855 0.9406 0.0991; neighbours 1 B at 1.40 Å, 2 Mn at 1.97–2.16 Å, 1 Li at 2.02 Å
O ×1 at 0.1713 0.6409 0.8396; neighbours 1 B at 1.38 Å, 2 Mn at 1.96–2.09 Å
O ×1 at 0.1981 0.9306 0.2365; neighbours 1 B at 1.37 Å, 1 Li at 2.03 Å, 2 Mn at 2.06–2.23 Å
O ×1 at 0.6616 0.6755 0.9978; neighbours 1 B at 1.38 Å, 2 Mn at 2.01–2.11 Å
O ×1 at 0.3222 0.8853 0.4891; neighbours 1 B at 1.39 Å, 2 Mn at 1.91–2.07 Å
O ×1 at 0.8930 0.7888 0.6883; neighbours 1 B at 1.39 Å, 3 Mn at 1.90–2.44 Å
O ×1 at 0.4711 0.9613 0.6778; neighbours 1 B at 1.35 Å, 1 Li at 2.00 Å, 2 Mn at 2.10–2.39 Å
Volume 114.7 Å³ per formula unit, formation energy -2.374 eV/atom